Relaxed crystal structures (computed, machine-learned potential, ±0.03 eV per atom)

### NiP4O11
Space group P2_1/c (No. 14), 64 atoms in the conventional cell
Cell: a = 5.245 Å, b = 22.161 Å, c = 7.344 Å, β = 110.24 °
Ni ×4 at 0.4962 0.8857 0.6288; neighbours 6 O at 2.01–2.08 Å
P ×4 at 0.1992 0.5719 0.6897; neighbours 4 O at 1.45–1.57 Å
P ×4 at 0.1077 0.1956 0.5335; neighbours 4 O at 1.46–1.62 Å
P ×4 at 0.1805 0.1779 0.9497; neighbours 4 O at 1.46–1.57 Å
P ×4 at 0.1009 0.9648 0.7915; neighbours 4 O at 1.46–1.63 Å
O ×4 at 0.4207 0.3456 0.6010; neighbours 1 P at 1.46 Å, 1 Ni at 2.08 Å
O ×4 at 0.4389 0.5764 0.8638; neighbours 1 P at 1.45 Å, 1 Ni at 2.04 Å
O ×4 at 0.2757 0.5445 0.5207; neighbours 2 P at 1.55–1.63 Å
O ×4 at 0.2858 0.9556 0.6838; neighbours 1 P at 1.46 Å, 1 Ni at 2.02 Å
O ×4 at 0.1470 0.8380 0.5164; neighbours 1 P at 1.46 Å, 1 Ni at 2.03 Å
O ×4 at 0.2531 0.1936 0.7673; neighbours 2 P at 1.55–1.62 Å
O ×4 at 0.3157 0.3159 0.9459; neighbours 1 P at 1.47 Å, 1 Ni at 2.01 Å
O ×4 at 0.1589 0.4334 0.7482; neighbours 1 P at 1.47 Å, 1 Ni at 2.02 Å
O ×4 at 0.0372 0.2666 0.5036; neighbours 2 P at 1.56–1.62 Å
O ×4 at 0.0746 0.6356 0.6158; neighbours 2 P at 1.57 Å
O ×4 at 0.0506 0.0370 0.7940; neighbours 2 P at 1.56–1.62 Å
Volume 200.2 Å³ per formula unit, formation energy -36.09 eV per formula unit

### Ni5P6O22
Space group P2_1/c (No. 14), 66 atoms in the conventional cell
Cell: a = 12.273 Å, b = 6.503 Å, c = 10.106 Å, β = 105.45 °
Ni ×4 at 0.8664 0.2460 0.7121; neighbours 6 O at 1.86–2.14 Å
Ni ×4 at 0.6693 0.0094 0.6948; neighbours 6 O at 1.88–2.16 Å
Ni ×2 at 0.0000 0.0000 0.5000; neighbours 6 O at 1.94–2.01 Å
P ×4 at 0.2525 0.6035 0.0765; neighbours 4 O at 1.50–1.57 Å
P ×4 at 0.4182 0.2947 0.0924; neighbours 4 O at 1.49–1.61 Å
P ×4 at 0.0856 0.2361 0.7755; neighbours 4 O at 1.48–1.60 Å
O ×4 at 0.8496 0.5459 0.6749; neighbours 1 P at 1.48 Å, 1 Ni at 1.99 Å
O ×4 at 0.9885 0.2134 0.6351; neighbours 1 P at 1.60 Å, 2 Ni at 1.88–1.98 Å
O ×4 at 0.9938 0.2796 0.8582; neighbours 1 P at 1.60 Å, 2 Ni at 1.86–2.01 Å
O ×4 at 0.8429 0.9223 0.7324; neighbours 1 P at 1.51 Å, 2 Ni at 2.14 Å
O ×4 at 0.8386 0.5556 0.9453; neighbours 1 P at 1.50 Å, 1 Ni at 1.94 Å
O ×4 at 0.7382 0.1973 0.5602; neighbours 1 P at 1.54 Å, 2 Ni at 1.91–2.16 Å
O ×4 at 0.4551 0.8102 0.3539; neighbours 1 P at 1.51 Å, 1 Ni at 1.88 Å
O ×4 at 0.2383 0.7696 0.1779; neighbours 1 P at 1.53 Å, 2 Ni at 1.91–2.06 Å
O ×4 at 0.3816 0.2032 0.4358; neighbours 1 P at 1.53 Å, 1 Ni at 1.90 Å
O ×4 at 0.3707 0.5040 0.1424; neighbours 2 P at 1.57–1.61 Å
O ×4 at 0.3690 0.1162 0.1495; neighbours 1 P at 1.49 Å, 1 Ni at 1.94 Å
Volume 388.7 Å³ per formula unit, formation energy -62.42 eV per formula unit

### NiP3O9
Space group Cc (No. 9), 156 atoms in the conventional cell
Cell: a = 12.707 Å, b = 18.655 Å, c = 9.086 Å, β = 125.74 °
Ni ×4 at 0.7474 0.9218 0.5001; neighbours 6 O at 1.86–2.04 Å
Ni ×4 at 0.2460 0.9098 0.9927; neighbours 6 O at 1.84–2.06 Å
Ni ×4 at 0.2697 0.7422 0.5365; neighbours 6 O at 1.84–1.99 Å
P ×4 at 0.3789 0.5284 0.8160; neighbours 4 O at 1.50–1.58 Å
P ×4 at 0.1264 0.6914 0.6987; neighbours 4 O at 1.50–1.57 Å
P ×4 at 0.6218 0.8650 0.6928; neighbours 4 O at 1.48–1.58 Å
P ×4 at 0.5270 0.6472 0.7905; neighbours 4 O at 1.48–1.60 Å
P ×4 at 0.0020 0.8174 0.7493; neighbours 4 O at 1.46–1.60 Å
P ×4 at 0.4740 0.9829 0.7176; neighbours 4 O at 1.47–1.59 Å
P ×4 at 0.3973 0.8608 0.8444; neighbours 4 O at 1.48–1.58 Å
P ×4 at 0.8996 0.7009 0.8563; neighbours 4 O at 1.47–1.58 Å
P ×4 at 0.6048 0.5280 0.6539; neighbours 4 O at 1.47–1.60 Å
O ×4 at 0.9639 0.9703 0.9663; neighbours 2 P at 1.58–1.60 Å
O ×4 at 0.3397 0.5024 0.6345; neighbours 1 P at 1.50 Å, 1 Ni at 1.86 Å
O ×4 at 0.2655 0.5496 0.8173; neighbours 1 P at 1.50 Å, 1 Ni at 1.88 Å
O ×4 at 0.2442 0.7054 0.7028; neighbours 1 P at 1.50 Å, 1 Ni at 1.85 Å
O ×4 at 0.7282 0.8913 0.6809; neighbours 1 P at 1.50 Å, 1 Ni at 1.88 Å
O ×4 at 0.6648 0.8361 0.8715; neighbours 1 P at 1.48 Å, 1 Ni at 1.96 Å
O ×4 at 0.1577 0.6604 0.8718; neighbours 1 P at 1.50 Å, 1 Ni at 1.86 Å
O ×4 at 0.6187 0.6938 0.9461; neighbours 1 P at 1.48 Å, 1 Ni at 1.99 Å
O ×4 at 0.1191 0.8405 0.9315; neighbours 1 P at 1.50 Å, 1 Ni at 1.88 Å
O ×4 at 0.0826 0.5186 0.8804; neighbours 1 P at 1.47 Å, 1 Ni at 2.04 Å
O ×4 at 0.6084 0.6002 0.7450; neighbours 2 P at 1.57–1.58 Å
O ×4 at 0.0410 0.7595 0.6586; neighbours 2 P at 1.57–1.60 Å
O ×4 at 0.5188 0.9262 0.6343; neighbours 2 P at 1.58 Å
O ×4 at 0.4784 0.5908 0.8715; neighbours 2 P at 1.57–1.60 Å
O ×4 at 0.0327 0.6397 0.5369; neighbours 2 P at 1.57 Å
O ×4 at 0.5368 0.8060 0.5444; neighbours 2 P at 1.58 Å
O ×4 at 0.3973 0.9369 0.7732; neighbours 2 P at 1.56–1.59 Å
O ×4 at 0.9151 0.7749 0.7901; neighbours 2 P at 1.56 Å
O ×4 at 0.9179 0.8698 0.6082; neighbours 1 P at 1.46 Å, 1 Ni at 2.03 Å
O ×4 at 0.4164 0.6769 0.6163; neighbours 1 P at 1.48 Å, 1 Ni at 1.98 Å
O ×4 at 0.3966 0.8056 0.7266; neighbours 1 P at 1.48 Å, 1 Ni at 1.93 Å
O ×4 at 0.8777 0.6424 0.7330; neighbours 1 P at 1.47 Å, 1 Ni at 2.06 Å
O ×4 at 0.8761 0.5248 0.5512; neighbours 1 P at 1.50 Å, 1 Ni at 1.87 Å
O ×4 at 0.7916 0.7114 0.8780; neighbours 1 P at 1.51 Å, 1 Ni at 1.84 Å
O ×4 at 0.2892 0.8544 0.8655; neighbours 1 P at 1.50 Å, 1 Ni at 1.86 Å
O ×4 at 0.7049 0.5326 0.6169; neighbours 1 P at 1.50 Å, 1 Ni at 1.84 Å
O ×4 at 0.1178 0.9659 0.7627; neighbours 1 P at 1.47 Å, 1 Ni at 2.03 Å
Volume 145.7 Å³ per formula unit, formation energy -27.32 eV per formula unit

### Ni3P2O8
Space group P2_1/c (No. 14), 26 atoms in the conventional cell
Cell: a = 5.797 Å, b = 4.674 Å, c = 10.060 Å, β = 91.16 °
Ni ×4 at 0.7576 0.5132 0.7261; neighbours 6 O at 1.99–2.17 Å
Ni ×2 at 0.5000 0.0000 0.5000; neighbours 6 O at 2.06–2.08 Å
P ×4 at 0.2508 0.5781 0.5948; neighbours 4 O at 1.52–1.59 Å
O ×4 at 0.4664 0.7351 0.6623; neighbours 1 P at 1.59 Å, 3 Ni at 2.06–2.17 Å
O ×4 at 0.0506 0.7011 0.6731; neighbours 1 P at 1.53 Å, 2 Ni at 1.99–2.09 Å
O ×4 at 0.2566 0.8073 0.9518; neighbours 1 P at 1.54 Å, 2 Ni at 2.03–2.06 Å
O ×4 at 0.2675 0.2462 0.1014; neighbours 1 P at 1.52 Å, 2 Ni at 2.08 Å
Volume 136.3 Å³ per formula unit, formation energy -26.47 eV per formula unit

### Ni3PbP4O14
Space group P2_1/c (No. 14), 44 atoms in the conventional cell
Cell: a = 7.394 Å, b = 7.644 Å, c = 9.425 Å, β = 112.22 °
Ni ×4 at 0.1836 0.6254 0.5262; neighbours 6 O at 2.04–2.19 Å
Ni ×2 at 0.0000 0.0000 0.5000; neighbours 6 O at 2.04–2.11 Å
P ×4 at 0.3968 0.5583 0.2999; neighbours 4 O at 1.51–1.59 Å
P ×4 at 0.1113 0.2037 0.8056; neighbours 4 O at 1.51–1.59 Å
Pb ×2 at 0.5000 0.5000 0.0000; neighbours 8 O at 2.56–2.73 Å
O ×4 at 0.7332 0.1192 0.3635; neighbours 1 P at 1.55 Å, 2 Ni at 2.11–2.19 Å, 1 Pb at 2.67 Å
O ×4 at 0.6804 0.8696 0.1783; neighbours 2 P at 1.59 Å
O ×4 at 0.8472 0.6228 0.1121; neighbours 1 P at 1.51 Å, 1 Ni at 2.04 Å, 1 Pb at 2.56 Å
O ×4 at 0.3976 0.4768 0.6904; neighbours 1 P at 1.51 Å, 1 Ni at 2.08 Å, 1 Pb at 2.73 Å
O ×4 at 0.0271 0.4255 0.3867; neighbours 1 P at 1.52 Å, 2 Ni at 2.05 Å
O ×4 at 0.3737 0.6778 0.4192; neighbours 1 P at 1.51 Å, 1 Ni at 2.06 Å, 1 Pb at 2.64 Å
O ×4 at 0.0014 0.2896 0.1333; neighbours 1 P at 1.52 Å, 2 Ni at 2.04 Å
Volume 246.6 Å³ per formula unit, formation energy -47.58 eV per formula unit

### RbNi4P3O12
Space group Pnnm (No. 58), 80 atoms in the conventional cell
Cell: a = 9.428 Å, b = 16.260 Å, c = 6.146 Å
Rb ×4 at 0.6930 0.0324 0.0000; neighbours 10 O at 2.77–3.58 Å
Ni ×4 at 0.5337 0.5922 0.0000; neighbours 5 O at 1.95–2.07 Å
Ni ×4 at 0.0122 0.3567 0.0000; neighbours 6 O at 1.96–2.17 Å
Ni ×8 at 0.7525 0.2953 0.2502; neighbours 6 O at 2.01–2.27 Å
P ×4 at 0.9618 0.1629 0.0000; neighbours 4 O at 1.51–1.60 Å
P ×4 at 0.5475 0.2223 0.0000; neighbours 4 O at 1.53–1.58 Å
P ×4 at 0.7959 0.4625 0.0000; neighbours 4 O at 1.50–1.56 Å
O ×4 at 0.1245 0.1748 0.0000; neighbours 1 P at 1.55 Å, 2 Ni at 2.01 Å
O ×4 at 0.6145 0.7729 0.0000; neighbours 1 P at 1.53 Å, 2 Ni at 2.02 Å
O ×8 at 0.9140 0.1182 0.2016; neighbours 1 P at 1.51 Å, 1 Ni at 1.95 Å, 1 Rb at 2.80 Å
O ×4 at 0.6105 0.3121 0.0000; neighbours 1 P at 1.58 Å, 3 Ni at 2.06 Å
O ×4 at 0.8888 0.2521 0.0000; neighbours 1 P at 1.60 Å, 3 Ni at 2.06–2.12 Å
O ×4 at 0.1326 0.4552 0.0000; neighbours 1 P at 1.50 Å, 1 Ni at 1.96 Å, 2 Rb at 3.13 Å
O ×8 at 0.8430 0.4080 0.1963; neighbours 1 P at 1.56 Å, 2 Ni at 2.05–2.17 Å, 1 Rb at 2.77 Å
O ×8 at 0.6077 0.1851 0.2091; neighbours 1 P at 1.53 Å, 2 Ni at 2.11–2.27 Å, 1 Rb at 2.91 Å
O ×4 at 0.6356 0.4796 0.0000; neighbours 1 P at 1.54 Å, 2 Ni at 1.98–2.07 Å, 2 Rb at 3.58 Å
Volume 235.6 Å³ per formula unit, formation energy -42.10 eV per formula unit

Relaxed crystal structure (±3 kJ/mol per atom)

NiSbP2O9
Space group Pnma (No. 62), 52 atoms in the conventional cell
Cell: a = 13.552 Å, b = 6.257 Å, c = 7.695 Å
Ni ×4 at 0.5000 0.0000 0.0000
Sb ×4 at 0.3775 0.7500 0.6613
P ×4 at 0.4433 0.2500 0.6546
P ×4 at 0.1888 0.7500 0.5743
O ×8 at 0.8690 0.4548 0.4555
O ×4 at 0.0030 0.2500 0.6784
O ×4 at 0.4652 0.7500 0.8584
O ×4 at 0.2411 0.7500 0.7576
O ×8 at 0.8733 0.0592 0.8499
O ×4 at 0.7850 0.7500 0.0395
O ×4 at 0.9929 0.7500 0.9924
Volume 163.1 Å³ per formula unit, formation energy -2360 kJ/mol